# Mixtures of solids and their lowest-energy products at 0 K (calculated, machine-learned potential)

2 KCl + DyCl3 → K2DyCl5   -14 ± 1.3 kcal/mol
HfF4 + PrF3: no products of lower energy found
2 AsCl5 + 5 Mg → 2 As + 5 MgCl2   -606 ± 8 kcal/mol


# Crystal structures of K3ClO (±0.8 kcal/mol)

1) Amm2, 130.8 Å³ per formula unit, energy above the lowest 0.6 kcal/mol; a = 5.211 Å, b = 10.019 Å, c = 10.019 Å
   K (0.500, 0.000, 0.681): 2 O at 2.59 Å, 2 Cl at 3.21 Å
   K (0.500, 0.186, 0.993): 2 O at 2.58 Å, 2 Cl at 3.20 Å
   K (0.000, 0.249, 0.742): 2 O at 2.61 Å, 4 Cl at 3.50–3.58 Å
   K (0.500, 0.500, 0.809): 2 O at 2.58 Å, 2 Cl at 3.20 Å
   Cl (0.000, 0.000, 0.987): 8 K at 3.20–3.58 Å
   Cl (0.000, 0.500, 0.995): 8 K at 3.20–3.56 Å
   O (0.500, 0.249, 0.243): 6 K at 2.58–2.61 Å
2) Pm, 133.4 Å³ per formula unit, energy above the lowest 2.6 kcal/mol; a = 5.105 Å, b = 5.110 Å, c = 5.113 Å, β = 90.0 °
   K (0.016, 0.000, 0.500): 2 O at 2.55 Å, 4 Cl at 3.60–3.62 Å
   K (0.010, 0.500, 0.004): 2 O at 2.56 Å, 4 Cl at 3.58–3.65 Å
   K (0.514, 0.000, 0.994): 2 O at 2.55 Å, 4 Cl at 3.59–3.64 Å
   Cl (0.518, 0.500, 0.501): 12 K at 3.58–3.65 Å
   O (0.015, 0.000, 0.001): 6 K at 2.55 Å
3) Pnma, 131.5 Å³ per formula unit, energy above the lowest 0.0 kcal/mol; a = 7.295 Å, b = 10.147 Å, c = 7.107 Å
   K (0.973, 0.750, 0.578): 2 O at 2.60 Å, 2 Cl at 3.14–3.17 Å
   K (0.291, 0.541, 0.293): 2 O at 2.61 Å, 3 Cl at 3.15–3.54 Å
   Cl (0.952, 0.250, 0.987): 8 K at 3.14–3.54 Å
   O (0.000, 0.500, 0.500): 6 K at 2.60 Å